## Crystal structure (calculated, from a machine-learned potential, ±5 kJ/mol per atom)

### TbMnFe
Space group Imma (No. 74), 12 atoms in the conventional cell
Cell: a = 5.213 Å, b = 5.284 Å, c = 7.434 Å
Tb ×4 at 0.0000 0.2500 0.3777
Mn ×4 at 0.5000 0.5000 0.5000
Fe ×4 at 0.7500 0.7500 0.2500
Volume 51.2 Å³ per formula unit, formation energy −2 kJ/mol